Crystal structure (calculated, machine-learned potential, ±0.05 eV per atom)

### PdH8N2S8O26
Space group P-1 (No. 2), 45 atoms in the conventional cell
Cell: a = 7.359 Å, b = 8.452 Å, c = 9.211 Å, α = 72.29 °, β = 89.36 °, γ = 72.76 °
H ×2 at 0.7967 0.2511 0.0263; neighbours 1 N at 1.02 Å
H ×2 at 0.7901 0.2422 0.2090; neighbours 1 N at 1.02 Å
H ×2 at 0.8753 0.3880 0.0885; neighbours 1 N at 1.02 Å
H ×2 at 0.9996 0.1767 0.1390; neighbours 1 N at 1.02 Å
Pd ×1 at 0.5000 0.5000 0.5000; neighbours 4 O at 2.00–2.01 Å
S ×2 at 0.3254 0.3548 0.2903; neighbours 4 O at 1.41–1.70 Å
S ×2 at 0.1091 0.1951 0.5181; neighbours 4 O at 1.41–1.62 Å
S ×2 at 0.6072 0.1460 0.7788; neighbours 4 O at 1.42–1.70 Å
S ×2 at 0.2018 0.2316 0.8053; neighbours 4 O at 1.41–1.61 Å
N ×2 at 0.8657 0.2647 0.1155; neighbours 4 H at 1.02 Å
O ×2 at 0.2912 0.1827 0.4291; neighbours 2 S at 1.56–1.70 Å
O ×2 at 0.2922 0.4868 0.3705; neighbours 1 S at 1.48 Å, 1 Pd at 2.00 Å
O ×2 at 0.1797 0.4041 0.1712; neighbours 1 S at 1.42 Å
O ×2 at 0.1444 0.3078 0.6238; neighbours 2 S at 1.61–1.62 Å
O ×2 at 0.9439 0.3043 0.4215; neighbours 1 S at 1.41 Å
O ×2 at 0.5182 0.2813 0.2667; neighbours 1 S at 1.41 Å
O ×2 at 0.1266 0.0246 0.6123; neighbours 1 S at 1.41 Å
O ×2 at 0.5721 0.2425 0.6142; neighbours 1 S at 1.47 Å, 1 Pd at 2.01 Å
O ×2 at 0.4015 0.0939 0.8167; neighbours 2 S at 1.56–1.70 Å
O ×2 at 0.2184 0.3765 0.8425; neighbours 1 S at 1.41 Å
O ×2 at 0.0780 0.1370 0.8750; neighbours 1 S at 1.41 Å
O ×2 at 0.6205 0.2456 0.8753; neighbours 1 S at 1.42 Å
O ×2 at 0.7359 0.9754 0.8086; neighbours 1 S at 1.42 Å
Volume 519.3 Å³ per formula unit, formation energy -51.50 eV per formula unit

Crystal structure (±0.7 kcal/mol per atom)

Na4W9O27
Space group C2/m (No. 12), 80 atoms in the conventional cell
Cell: a = 17.906 Å, b = 5.399 Å, c = 11.454 Å, β = 115.23 °
Na ×4 at 0.0001 0.5000 0.1686; neighbours 12 O at 2.68–2.70 Å
Na ×4 at 0.1669 0.0000 0.6105; neighbours 12 O at 2.68–2.70 Å
W ×4 at 0.3314 0.0000 0.2198; neighbours 6 O at 1.89–1.93 Å
W ×4 at 0.1674 0.5000 0.1105; neighbours 6 O at 1.90–1.92 Å
W ×2 at 0.0000 0.0000 0.0000; neighbours 6 O at 1.91 Å
W ×4 at 0.0012 0.0000 0.6674; neighbours 6 O at 1.90–1.92 Å
W ×4 at 0.1663 0.5000 0.4442; neighbours 6 O at 1.91 Å
O ×8 at 0.2505 0.2524 0.1686; neighbours 2 W at 1.89 Å, 1 Na at 2.68 Å
O ×4 at 0.4998 0.5000 0.1667; neighbours 2 W at 1.91 Å, 2 Na at 2.70 Å
O ×4 at 0.1652 0.5000 0.9434; neighbours 2 W at 1.90 Å, 1 Na at 2.68 Å
O ×8 at 0.0816 0.2546 0.0544; neighbours 2 W at 1.91 Å, 2 Na at 2.69 Å
O ×4 at 0.1668 0.5000 0.6110; neighbours 2 W at 1.91–1.92 Å, 2 Na at 2.70 Å
O ×4 at 0.3334 0.0000 0.7220; neighbours 2 W at 1.91–1.92 Å, 2 Na at 2.70 Å
O ×4 at 0.2500 0.7500 0.5000; neighbours 2 W at 1.91 Å, 2 Na at 2.69 Å
O ×8 at 0.4169 0.7499 0.6112; neighbours 2 W at 1.91 Å, 2 Na at 2.68–2.70 Å
O ×8 at 0.0836 0.2497 0.7223; neighbours 2 W at 1.90–1.93 Å, 2 Na at 2.69 Å
O ×2 at 0.0000 0.0000 0.5000; neighbours 2 W at 1.91 Å, 2 Na at 2.70 Å
Volume 500.8 Å³ per formula unit, formation energy -2064 kcal/mol